## VPO7 polymorphs (computed, ±6 kJ/mol)

A) P4/nmm, 137.3 Å³ per formula unit, energy above the lowest 450.0 kJ/mol; a = 6.170 Å, c = 7.213 Å
   V: 6 O at 1.56–2.49 Å
   P: 4 O at 1.53 Å
   O: 0 to 1 P at 1.53 Å, 0 to 1 V at 1.56–2.49 Å

B) P-1, 123.2 Å³ per formula unit, energy above the lowest 526.7 kJ/mol; a = 5.645 Å, b = 7.258 Å, c = 12.339 Å, α = 90.4 °, β = 102.7 °, γ = 92.1 °
   V: 6 O at 1.59–2.38 Å
   P: 4 O at 1.50–1.58 Å
   O: 0 to 1 P at 1.50–1.58 Å, 0 to 1 V at 1.59–2.38 Å

C) P2_1/c, 118.6 Å³ per formula unit, energy above the lowest 0.0 kJ/mol; a = 5.067 Å, b = 8.788 Å, c = 10.650 Å, β = 90.2 °
   V: 5 O at 1.58–2.15 Å
   P: 4 O at 1.47–1.57 Å
   O: 0 to 1 P at 1.47–1.57 Å, 0 to 1 V at 1.58–2.15 Å, 0 to 1 O at 1.21 Å

D) P2_1/c, 130.1 Å³ per formula unit, energy above the lowest 112.9 kJ/mol; a = 7.479 Å, b = 6.793 Å, c = 10.475 Å, β = 102.1 °
   V: 5 O at 1.57–2.18 Å
   P: 4 O at 1.44–1.68 Å, 1 P at 2.48 Å
   O: 0 to 2 P at 1.44–1.68 Å, 0 to 2 V at 1.57–2.18 Å, 0 to 1 O at 1.21 Å


## VPd3 polymorphs (±3 kJ/mol)

a) P6_3/mmc, 56.5 Å³ per formula unit, energy above the lowest 5.0 kJ/mol
   V: 12 Pd at 2.71 Å
   Pd: 8 Pd at 2.67–2.75 Å, 4 V at 2.71 Å

b) Pm-3m, 56.8 Å³ per formula unit, energy above the lowest 10.9 kJ/mol
   V: 12 Pd at 2.72 Å
   Pd: 8 Pd at 2.72 Å, 4 V at 2.72 Å

c) I4/mmm, 56.4 Å³ per formula unit, energy above the lowest 0.0 kJ/mol
   V: 12 Pd at 2.70 Å, 4 V at 3.82 Å
   Pd: 8 Pd at 2.70 Å, 4 V at 2.72 Å
   Pd: 4 V at 2.70 Å, 8 Pd at 2.72 Å

d) R-3m, 56.8 Å³ per formula unit, energy above the lowest 47.5 kJ/mol
   V: 6 Pd at 2.62 Å, 6 V at 2.73 Å
   Pd: 3 V at 2.62 Å, 9 Pd at 2.73–2.79 Å
   Pd: 12 Pd at 2.73–2.79 Å


## VRe2Al polymorphs (±7 meV/atom)

A) Fm-3m, 55.7 Å³ per formula unit, relative energy 0 meV/atom
   Al: 8 Re at 2.63 Å, 6 V at 3.03 Å
   V: 8 Re at 2.63 Å, 6 Al at 3.03 Å
   Re: 4 Al at 2.63 Å, 4 V at 2.63 Å, 6 Re at 3.03 Å

B) Immm, 56.4 Å³ per formula unit, relative energy 10 meV/atom
   Al: 8 Re at 2.66–2.99 Å, 4 V at 2.67 Å
   V: 8 Re at 2.55–3.09 Å, 4 Al at 2.67 Å, 2 V at 3.05 Å
   Re: 4 V at 2.55–3.09 Å, 4 Al at 2.66–2.99 Å, 6 Re at 2.67–3.05 Å